Crystal structures (computed, ±1.2 kcal/mol per atom)

### Na3AgTe2S6
Space group P2_1 (No. 4), 24 atoms in the conventional cell
Cell: a = 5.757 Å, b = 12.038 Å, c = 8.177 Å, β = 92.10 °
Na ×2 at 0.2501 0.0827 0.6182; neighbours 6 S at 2.86–2.94 Å
Na ×2 at 0.7614 0.9193 0.8922; neighbours 6 S at 2.86–2.98 Å
Na ×2 at 0.7358 0.2608 0.8736; neighbours 6 S at 2.81–3.18 Å
Ag ×2 at 0.2261 0.7305 0.6176; neighbours 5 S at 2.60–3.21 Å
Te ×2 at 0.2868 0.0929 0.0778; neighbours 3 S at 2.34–2.37 Å
Te ×2 at 0.7170 0.9111 0.4374; neighbours 3 S at 2.35 Å
S ×2 at 0.2335 0.2371 0.8835; neighbours 1 Te at 2.37 Å, 4 Na at 2.86–2.91 Å
S ×2 at 0.7794 0.7635 0.6230; neighbours 1 Te at 2.36 Å, 2 Ag at 2.60–3.21 Å, 2 Na at 2.90–2.94 Å
S ×2 at 0.6934 0.1032 0.1293; neighbours 1 Te at 2.37 Å, 1 Ag at 2.60 Å, 2 Na at 2.84–2.98 Å
S ×2 at 0.3093 0.8946 0.4100; neighbours 1 Te at 2.36 Å, 1 Ag at 2.66 Å, 2 Na at 2.83–2.86 Å
S ×2 at 0.2616 0.9387 0.9040; neighbours 1 Te at 2.34 Å, 4 Na at 2.81–2.91 Å
S ×2 at 0.7523 0.0656 0.6119; neighbours 1 Te at 2.35 Å, 1 Ag at 2.74 Å, 4 Na at 2.87–3.18 Å
Volume 283.1 Å³ per formula unit, formation energy -175 kcal/mol

---

### NaAgTl2
Space group P4/mmm (No. 123), 4 atoms in the conventional cell
Cell: a = 4.601 Å, c = 4.320 Å
Na ×1 at 0.0000 0.0000 0.0000; neighbours 8 Tl at 3.16 Å, 4 Ag at 3.25 Å
Tl ×2 at 0.0000 0.5000 0.5000; neighbours 4 Ag at 3.16 Å, 4 Na at 3.16 Å, 4 Tl at 3.25 Å
Ag ×1 at 0.5000 0.5000 0.0000; neighbours 8 Tl at 3.16 Å, 4 Na at 3.25 Å
Volume 91.4 Å³ per formula unit, formation energy -2 kcal/mol

---

### AgNbO3
Space group Pbcm (No. 57), 40 atoms in the conventional cell
Cell: a = 5.542 Å, b = 5.614 Å, c = 15.494 Å
Nb ×8 at 0.2442 0.2164 0.3750; neighbours 6 O at 1.86–2.16 Å
Ag ×4 at 0.2560 0.7500 0.5000; neighbours 5 O at 2.40–2.74 Å
Ag ×4 at 0.2582 0.7209 0.2500; neighbours 8 O at 2.47–2.70 Å
O ×4 at 0.3105 0.2500 0.5000; neighbours 2 Nb at 1.98 Å, 1 Ag at 2.40 Å
O ×4 at 0.1934 0.2701 0.2500; neighbours 2 Nb at 1.98 Å, 2 Ag at 2.52–2.56 Å
O ×8 at 0.4625 0.9676 0.3598; neighbours 2 Nb at 1.86–2.16 Å, 3 Ag at 2.47–2.74 Å
O ×8 at 0.9637 0.0364 0.3902; neighbours 2 Nb at 1.87–2.15 Å, 2 Ag at 2.41–2.70 Å
Volume 60.3 Å³ per formula unit, formation energy -239 kcal/mol

---

### Ag2Nb4O11
Space group R3c (No. 161), 102 atoms in the conventional cell
Cell: a = 6.168 Å, c = 37.184 Å
Nb ×6 at 0.0000 0.0000 0.0040; neighbours 6 O at 1.88–2.11 Å
Nb ×18 at 0.9958 0.6299 0.2514; neighbours 7 O at 1.85–2.34 Å
Ag ×6 at 0.0000 0.0000 0.3296; neighbours 7 O at 2.50–2.76 Å
Ag ×6 at 0.0000 0.0000 0.1744; neighbours 6 O at 2.53–2.66 Å
O ×18 at 0.9426 0.5766 0.3005; neighbours 2 Nb at 1.85–2.11 Å, 2 Ag at 2.66–2.68 Å
O ×6 at 0.0000 0.0000 0.0905; neighbours 3 Nb at 1.99 Å
O ×6 at 0.3333 0.6667 0.0704; neighbours 3 Nb at 2.01 Å, 1 Ag at 2.76 Å
O ×18 at 0.0016 0.2532 0.2487; neighbours 3 Nb at 2.01–2.34 Å
O ×18 at 0.5853 0.9450 0.1954; neighbours 2 Nb at 1.88–2.11 Å, 2 Ag at 2.50–2.53 Å
Volume 204.2 Å³ per formula unit, formation energy -938 kcal/mol